## Lowest-energy products of mixtures of solids, 0 K (computed)

MnI2 + CeI3: no products of lower energy found

MnO2 + MoO2 ⟶ MnMoO4
Formation energies (kJ/mol): MnO2 -530; MoO2 -588; MnMoO4 -1226.
ΔE = 1×(-1226) − 1×(-530) − 1×(-588) = -108 ± 10 kJ/mol

BiCl3 + 3 Li ⟶ Bi + 3 LiCl
Formation energies (kJ/mol): BiCl3 -388; Li 0; Bi 0; LiCl -410.
ΔE = 1×(0) + 3×(-410) − 1×(-388) − 3×(0) = -842 ± 13 kJ/mol

OsCl4 + Ti ⟶ Os + TiCl4
Formation energies (kJ/mol): OsCl4 -241; Ti 0; Os 0; TiCl4 -828.
ΔE = 1×(0) + 1×(-828) − 1×(-241) − 1×(0) = -587 ± 11 kJ/mol

Na2O + Tl: no products of lower energy found

3 TcF4 + 4 Dy ⟶ 3 Tc + 4 DyF3
Formation energies (kJ/mol): TcF4 -981.3; Dy 0.0; Tc 0.0; DyF3 -1699.4.
ΔE = 3×(0.0) + 4×(-1699.4) − 3×(-981.3) − 4×(0.0) ≈ -3854 ± 40 kJ/mol


ErI3 + AgI: no products of lower energy found
Ga2O3 + 2 Al = 2 Ga + Al2O3   -140 ± 3 kcal/mol
ZnS + Y2S3: no products of lower energy found
Sc2O3 + Ag: no products of lower energy found
YBr3 + LiBr: no products of lower energy found
PbI2 + NaI: no products of lower energy found
RhI3 + SiI4: no products of lower energy found
Pr2Se3 + PdSe2 = PdSe + 2 PrSe2   -7 ± 6 kcal/mol


RbCl + Be: no products of lower energy found
HfS2 + In2S3: no products of lower energy found
RuCl3 + Rh ⟶ Ru + RhCl3   -0.54 ± 0.1 eV
CuO + Rh2O3: no products of lower energy found
Sb2Se3 + 3 Pb ⟶ 2 Sb + 3 PbSe   -1.65 ± 0.3 eV
6 TiSe2 + 8 La ⟶ La2Se3 + 6 LaSe + 3 Ti2Se   -24.50 ± 1 eV
CrBr3 + Hg: no products of lower energy found
AsCl3 + Bi ⟶ As + BiCl3   -0.65 ± 0.1 eV
RbI + Ca: no products of lower energy found
Ce2O3 + La: no products of lower energy found


9 PdTe + 5 PtTe = Pd9Te4 + 5 PtTe2
Formation energies (kcal/mol): PdTe -17.9; PtTe -14.2; Pd9Te4 -111.4; PtTe2 -27.2.
ΔE = 1×(-111.4) + 5×(-27.2) − 9×(-17.9) − 5×(-14.2) ≈ -15 ± 19 kcal/mol

MoF6 + CrF3: no products of lower energy found